Crystal structures of MoGe2O6 (calculated, ±6 kJ/mol)

a) C2/c, 116.4 Å³ per formula unit, relative energy 0.0 kJ/mol
   Ge: 4 O at 1.72–1.77 Å
   Mo: 6 O at 1.92–2.11 Å
   O: 1 to 2 Ge at 1.72–1.77 Å, 0 to 2 Mo at 1.92–2.11 Å

b) P2_1/c, 116.7 Å³ per formula unit, relative energy 0.3 kJ/mol
   Ge: 4 O at 1.71–1.80 Å
   Mo: 6 O at 1.90–2.15 Å
   O: 1 to 2 Ge at 1.71–1.80 Å, 0 to 2 Mo at 1.90–2.15 Å


Crystal structures of MoH2C2O4 (±1.4 kcal/mol)

1) P2_1/c, 106.2 Å³ per formula unit, energy above the lowest 26.9 kcal/mol; a = 5.454 Å, b = 13.409 Å, c = 17.990 Å, β = 104.3 °
   Mo: 4 to 6 O at 1.77–2.61 Å, 1 Mo at 2.12–2.61 Å, 0 to 1 C at 1.99 Å
   H: 1 C at 1.09 Å
   C: 1 H at 1.09 Å, 1 to 2 O at 1.25–1.40 Å, 0 to 1 Mo at 1.99 Å
   O: 0 to 2 C at 1.25–1.40 Å, 0 to 2 Mo at 1.77–2.61 Å
2) P2_1/c, 111.9 Å³ per formula unit, energy above the lowest 0.0 kcal/mol; a = 5.516 Å, b = 10.986 Å, c = 7.906 Å, β = 110.9 °
   Mo: 1 Mo at 2.08 Å, 5 O at 2.10–2.67 Å
   H: 1 C at 1.09 Å
   C: 1 H at 1.09 Å, 2 O at 1.26 Å
   O: 1 C at 1.26 Å, 1 to 2 Mo at 2.10–2.67 Å


Crystal structures of MoH2O4 (±1.1 kcal/mol)

a) P1, 76.4 Å³ per formula unit, relative energy 9.1 kcal/mol; a = 3.752 Å, b = 6.293 Å, c = 7.417 Å, α = 65.4 °, β = 81.5 °, γ = 73.8 °
   Mo: 6 O at 1.68–2.35 Å
   H: 1 O at 0.97 Å
   O: 1 to 3 Mo at 1.68–2.35 Å, 0 to 2 H at 0.97 Å

b) P-1, 77.3 Å³ per formula unit, relative energy 0.0 kcal/mol; a = 3.705 Å, b = 6.490 Å, c = 7.336 Å, α = 65.0 °, β = 87.8 °, γ = 75.8 °
   Mo: 6 O at 1.69–2.31 Å
   H: 1 O at 0.97 Å
   O: 1 to 3 Mo at 1.69–2.31 Å, 0 to 2 H at 0.97 Å

c) P-1, 72.9 Å³ per formula unit, relative energy 12.8 kcal/mol; a = 3.844 Å, b = 5.733 Å, c = 7.308 Å, α = 74.2 °, β = 88.5 °, γ = 70.7 °
   Mo: 6 O at 1.67–2.70 Å
   H: 1 O at 0.98 Å
   O: 1 to 3 Mo at 1.67–2.70 Å, 0 to 1 H at 0.98 Å


Crystal structures of MoIr (±1.3 kJ/mol)

a) Pmma, 29.2 Å³ per formula unit, relative energy 0.0 kJ/mol
   Mo: 8 Ir at 2.70–2.78 Å, 4 Mo at 2.75 Å
   Ir: 8 Mo at 2.70–2.78 Å, 4 Ir at 2.75–2.77 Å

b) P-6m2, 29.2 Å³ per formula unit, relative energy 25.8 kJ/mol
   Mo: 6 Ir at 2.73 Å, 6 Mo at 2.75 Å
   Ir: 6 Mo at 2.73 Å, 6 Ir at 2.75 Å